Crystal structures of Sr3Ca5Mn8O21 (calculated, ±7 meV/atom)

1) P1, 435.7 Å³ per formula unit, energy above the lowest 0 meV/atom; a = 7.532 Å, b = 7.576 Å, c = 7.645 Å, α = 92.7 °, β = 90.3 °, γ = 90.6 °
   Sr: 9 to 12 O at 2.44–3.30 Å
   Ca: 9 to 11 O at 2.27–3.14 Å
   Mn: 4 to 6 O at 1.82–2.03 Å
   O: 2 Mn at 1.82–2.03 Å, 1 to 4 Ca at 2.27–3.14 Å, 0 to 3 Sr at 2.44–3.30 Å

2) P1, 449.3 Å³ per formula unit, energy above the lowest 7 meV/atom; a = 10.818 Å, b = 10.870 Å, c = 15.289 Å, α = 90.2 °, β = 90.7 °, γ = 91.0 °
   Sr: 8 to 12 O at 2.39–3.36 Å
   Ca: 6 to 12 O at 2.26–3.15 Å
   Mn: 4 to 6 O at 1.79–2.58 Å
   O: 2 Mn at 1.79–2.58 Å, 0 to 4 Ca at 2.26–3.15 Å, 0 to 3 Sr at 2.39–3.36 Å

* * *

Crystal structures of Sr3CaI8

A) I4/mmm, 486.9 Å³ per formula unit, energy above the lowest 42 meV/atom
   Sr: 8 I at 3.42 Å
   Ca: 8 I at 3.36 Å
   I: 1 Ca at 3.36 Å, 3 Sr at 3.42 Å
B) Cm, 493.3 Å³ per formula unit, energy above the lowest 0 meV/atom
   Sr: 7 to 8 I at 3.21–3.63 Å
   Ca: 6 I at 3.07–3.21 Å
   I: 0 to 1 Ca at 3.07–3.21 Å, 2 to 3 Sr at 3.21–3.63 Å

* * *

Crystal structures of Sr3Co2N4 (±1.4 kcal/mol)

a) Pnna, 135.7 Å³ per formula unit, relative energy 0.0 kcal/mol
   Sr: 6 N at 2.46–3.12 Å
   Sr: 6 N at 2.62–2.78 Å
   Co: 4 N at 1.88–1.93 Å, 2 Co at 2.53 Å
   Co: 4 N at 1.94–1.97 Å, 2 Co at 2.53 Å
   N: 2 Co at 1.88–1.97 Å, 5 Sr at 2.46–3.12 Å
   N: 2 Co at 1.93 Å, 4 Sr at 2.54–2.78 Å
b) C2/c, 132.0 Å³ per formula unit, relative energy 4.3 kcal/mol
   Sr: 7 N at 2.55–3.31 Å
   Sr: 6 N at 2.53–2.68 Å
   Co: 4 N at 1.90–2.00 Å, 1 Co at 2.45 Å
   N: 2 Co at 1.93–2.00 Å, 5 Sr at 2.65–2.99 Å
   N: 2 Co at 1.90–1.96 Å, 5 Sr at 2.53–3.31 Å

* * *

Crystal structures of Sr3Cr (±3 kJ/mol)

a) Pm-3m, 167.8 Å³ per formula unit, energy above the lowest 0.0 kJ/mol; a = 5.515 Å
   Sr (0.500, 0.000, 0.000): 4 Cr at 3.90 Å, 8 Sr at 3.90 Å
   Cr (0.500, 0.500, 0.500): 12 Sr at 3.90 Å
b) I4/mmm, 168.0 Å³ per formula unit, energy above the lowest 7.1 kJ/mol; a = 5.533 Å, c = 10.979 Å
   Sr (0.500, 0.000, 0.750): 4 Cr at 3.90 Å, 8 Sr at 3.90–3.91 Å
   Sr (0.000, 0.000, 0.500): 8 Sr at 3.90 Å, 4 Cr at 3.91 Å
   Cr (0.000, 0.000, 0.000): 12 Sr at 3.90–3.91 Å